# Isostructural Z3ReB7, Z = Tb, Dy, Ho, Er and Tm, Cmcm (No. 63) (calculated, machine-learned potential, ±1.2 kcal/mol per atom)

| compound | a (Å) | b (Å) | c (Å) | volume per formula unit (Å³) | energy of formation (kcal/mol) |
| --- | --- | --- | --- | --- | --- |
| Tb3ReB7 | 3.522 | 15.798 | 9.334 | 129.9 | -164 |
| Dy3ReB7 | 3.504 | 15.716 | 9.304 | 128.1 | -170 |
| Ho3ReB7 | 3.494 | 15.636 | 9.272 | 126.6 | -176 |
| Er3ReB7 | 3.483 | 15.562 | 9.247 | 125.3 | -181 |
| Tm3ReB7 | 3.473 | 15.481 | 9.221 | 124.0 | -181 |

# Isostructural E3Rh, E = Sm, Eu, Tb, Dy and Er, Pnma (No. 62) (±5 kJ/mol per atom)

compound: Sm3Rh, Eu3Rh, Tb3Rh, Dy3Rh, Er3Rh
a (Å): 7.202, 7.801, 7.113, 7.085, 7.063
b (Å): 9.575, 9.806, 9.442, 9.340, 9.211
c (Å): 6.325, 6.680, 6.277, 6.245, 6.217
E–Rh distance (Å): 2.80, 2.91, 2.76, 2.74, 2.72
formation energy from the elements (kJ/mol): -172, -93, -185, -192, -201

# Isostructural L3Ru4Ga15, L = Tb, Dy, Ho and Er, Pnma (No. 62)

{"compound": "Tb3Ru4Ga15", "a (Å)": "8.690", "b (Å)": "9.552", "c (Å)": "17.618", "volume per formula unit (Å³)": "365.6", "L–Ga distance (Å)": "2.95", "formation energy (kJ/mol)": "-1262"}
{"compound": "Dy3Ru4Ga15", "a (Å)": "8.674", "b (Å)": "9.534", "c (Å)": "17.611", "volume per formula unit (Å³)": "364.1", "L–Ga distance (Å)": "2.94", "formation energy (kJ/mol)": "-1261"}
{"compound": "Ho3Ru4Ga15", "a (Å)": "8.662", "b (Å)": "9.518", "c (Å)": "17.601", "volume per formula unit (Å³)": "362.8", "L–Ga distance (Å)": "2.94", "formation energy (kJ/mol)": "-1259"}
{"compound": "Er3Ru4Ga15", "a (Å)": "8.646", "b (Å)": "9.503", "c (Å)": "17.596", "volume per formula unit (Å³)": "361.4", "L–Ga distance (Å)": "2.93", "formation energy (kJ/mol)": "-1247"}